Crystal structures of RbMg6Ti (calculated, ±7 meV/atom)

A) P-6m2, 201.1 Å³ per formula unit, relative energy 61 meV/atom; a = 6.669 Å, c = 5.220 Å
   Rb (0.333, 0.667, 0.000): 12 Mg at 3.32 Å, 6 Ti at 4.65 Å, 2 Rb at 5.22 Å
   Mg (0.690, 0.845, 0.500): 6 Mg at 3.10–3.25 Å, 2 Rb at 3.32 Å, 2 Ti at 3.34 Å
   Mg (0.354, 0.177, 0.000): 6 Mg at 3.13–3.25 Å, 2 Ti at 3.18 Å, 2 Rb at 3.34 Å
   Ti (0.667, 0.333, 0.500): 12 Mg at 3.18–3.34 Å, 6 Rb at 4.65 Å

B) P4/mmm, 210.8 Å³ per formula unit, relative energy 0 meV/atom; a = 7.966 Å, c = 3.321 Å
   Rb (0.000, 0.000, 0.500): 2 Rb at 3.32 Å, 12 Mg at 3.67–3.98 Å
   Mg (0.500, 0.000, 0.500): 10 Mg at 3.30–3.32 Å, 2 Rb at 3.98 Å
   Mg (0.710, 0.290, 0.000): 2 Ti at 2.89 Å, 8 Mg at 3.30–3.34 Å, 2 Rb at 3.67 Å
   Ti (0.500, 0.500, 0.500): 8 Mg at 2.89 Å, 2 Ti at 3.32 Å

---

Crystal structures of Rb2Na2MgTi2O6 (±8 kJ/mol)

1) P1, 202.8 Å³ per formula unit, energy above the lowest 0.0 kJ/mol; a = 5.751 Å, b = 6.280 Å, c = 6.285 Å, α = 88.7 °, β = 89.6 °, γ = 63.3 °
   Rb: 6 to 7 O at 2.75–3.61 Å
   Na: 4 to 5 O at 2.18–2.73 Å
   Mg: 5 O at 1.97–2.33 Å
   Ti: 4 to 5 O at 1.81–2.03 Å
   O: 1 to 2 Ti at 1.81–2.03 Å, 0 to 1 Mg at 1.97–2.33 Å, 1 to 2 Na at 2.18–2.73 Å, 2 to 3 Rb at 2.75–3.61 Å

2) P1, 193.5 Å³ per formula unit, energy above the lowest 144.6 kJ/mol; a = 5.559 Å, b = 6.168 Å, c = 6.199 Å, α = 66.3 °, β = 83.7 °, γ = 89.0 °
   Rb: 8 to 9 O at 2.67–3.62 Å
   Na: 4 to 5 O at 2.18–2.82 Å
   Mg: 3 O at 1.93–1.96 Å
   Ti: 5 O at 1.87–2.21 Å, 1 Ti at 2.79 Å
   O: 1 to 2 Ti at 1.87–2.21 Å, 1 to 2 Na at 2.18–2.82 Å, 2 to 4 Rb at 2.67–3.62 Å, 0 to 1 Mg at 1.93–1.96 Å

---

Crystal structures of Rb3Ti3P5O20 (±5 kcal/mol)

1) Pca2_1, 421.1 Å³ per formula unit, relative energy 0.0 kcal/mol
   Rb: 12 to 13 O at 2.74–3.72 Å
   Ti: 6 O at 1.78–2.03 Å
   P: 4 O at 1.48–1.61 Å
   O: 0 to 2 P at 1.48–1.61 Å, 0 to 2 Ti at 1.78–2.03 Å, 1 to 3 Rb at 2.74–3.72 Å

2) Pbcm, 426.6 Å³ per formula unit, relative energy 1.6 kcal/mol
   Rb: 12 to 13 O at 2.78–3.74 Å
   Ti: 6 O at 1.80–2.03 Å
   P: 4 O at 1.48–1.60 Å
   O: 0 to 2 P at 1.48–1.60 Å, 0 to 2 Ti at 1.80–2.03 Å, 1 to 3 Rb at 2.78–3.74 Å

---

Relaxed crystal structures (±0.05 eV per atom)

### Rb2TiOF5
Space group Cmcm (No. 63), 36 atoms in the conventional cell
Cell: a = 10.325 Å, b = 8.908 Å, c = 7.511 Å
Rb ×8 at 0.8186 0.4044 0.2500
Ti ×4 at 0.0000 0.0000 0.0000
O ×4 at 0.0000 0.5000 0.0000
F ×16 at 0.1269 0.1365 0.0494
F ×4 at 0.0000 0.9368 0.2500
Volume 172.7 Å³ per formula unit, formation energy −25.67 eV per formula unit

### TmPd2Sb
Space group Fm-3m (No. 225), 16 atoms in the conventional cell
Cell: a = 6.650 Å
Tm ×4 at 0.5000 0.5000 0.5000
Sb ×4 at 0.0000 0.0000 0.0000
Pd ×8 at 0.2500 0.2500 0.7500
Volume 73.5 Å³ per formula unit, formation energy −3.95 eV per formula unit
Same arrangement of atoms: ZrNi2Ga, YbHoRh2, AcRh2Cd, ScPaTc2

### PrYSi2O7
Space group P-1 (No. 2), 44 atoms in the conventional cell
Cell: a = 6.342 Å, b = 8.467 Å, c = 11.341 Å, α = 90.75 °, β = 95.34 °, γ = 90.68 °
Pr ×2 at 0.2448 0.5939 0.7296
Pr ×2 at 0.7199 0.8644 0.2316
Y ×2 at 0.3061 0.5988 0.3783
Y ×2 at 0.7976 0.9091 0.8829
Si ×2 at 0.5542 0.8999 0.5756
Si ×2 at 0.3471 0.8169 0.9658
Si ×2 at 0.0541 0.6072 0.0700
Si ×2 at 0.1500 0.3174 0.5192
O ×2 at 0.6153 0.2401 0.4322
O ×2 at 0.5079 0.2236 0.1390
O ×2 at 0.9878 0.7137 0.3711
O ×2 at 0.4446 0.8939 0.0883
O ×2 at 0.6013 0.0015 0.6938
O ×2 at 0.2458 0.6415 0.9877
O ×2 at 0.1594 0.9443 0.9343
O ×2 at 0.0929 0.5181 0.1912
O ×2 at 0.2504 0.1405 0.5027
O ×2 at 0.8861 0.7460 0.0598
O ×2 at 0.4509 0.3670 0.7520
O ×2 at 0.6650 0.5490 0.4531
O ×2 at 0.0511 0.3826 0.3953
O ×2 at 0.9544 0.1263 0.2480
Volume 151.6 Å³ per formula unit, formation energy −34.38 eV per formula unit